# Relaxed crystal structures (computed, machine-learned potential, ±0.03 eV per atom)

Rh2O3
Space group Pnma (No. 62), 20 atoms in the conventional cell
Cell: a = 7.778 Å, b = 2.982 Å, c = 8.884 Å
Rh ×4 at 0.9828 0.7500 0.8435; neighbours 6 O at 1.96–2.17 Å
Rh ×4 at 0.8261 0.7500 0.4684; neighbours 6 O at 1.96–2.18 Å
O ×4 at 0.0375 0.7500 0.6192; neighbours 4 Rh at 1.99–2.12 Å
O ×4 at 0.8582 0.7500 0.0460; neighbours 5 Rh at 2.04–2.18 Å
O ×4 at 0.6703 0.7500 0.2944; neighbours 3 Rh at 1.96 Å
Volume 51.5 Å³ per formula unit, formation energy -3.66 eV per formula unit

RhSbO4
Space group I4_1md (No. 109), 24 atoms in the conventional cell
Cell: a = 6.511 Å, c = 6.200 Å
Sb ×4 at 0.0000 0.5000 0.0035; neighbours 6 O at 1.95–2.00 Å
Rh ×4 at 0.5000 0.0000 0.9961; neighbours 6 O at 2.00–2.04 Å
O ×8 at 0.1922 0.0000 0.5058; neighbours 2 Sb at 1.98–2.00 Å, 1 Rh at 2.04 Å
O ×8 at 0.1926 0.0000 0.9943; neighbours 1 Sb at 1.95 Å, 2 Rh at 2.00 Å
Volume 65.7 Å³ per formula unit, formation energy -8.15 eV per formula unit

RhSbO4
Space group Cmmm (No. 65), 12 atoms in the conventional cell
Cell: a = 6.393 Å, b = 6.526 Å, c = 3.140 Å
Sb ×2 at 0.0000 0.5000 0.0000; neighbours 6 O at 1.94–2.01 Å
Rh ×2 at 0.0000 0.0000 0.5000; neighbours 6 O at 2.01 Å
O ×4 at 0.8035 0.0000 0.0000; neighbours 1 Sb at 1.94 Å, 2 Rh at 2.01 Å
O ×4 at 0.0000 0.3086 0.5000; neighbours 2 Sb at 2.01 Å, 1 Rh at 2.01 Å
Volume 65.5 Å³ per formula unit, formation energy -7.93 eV per formula unit

ScRhO3
Space group Pnma (No. 62), 20 atoms in the conventional cell
Cell: a = 5.454 Å, b = 7.430 Å, c = 5.054 Å
Sc ×4 at 0.0823 0.2500 0.5332; neighbours 8 O at 2.08–2.70 Å
Rh ×4 at 0.5000 0.5000 0.5000; neighbours 6 O at 2.01–2.05 Å
O ×4 at 0.9299 0.2500 0.1533; neighbours 2 Rh at 2.05 Å, 2 Sc at 2.09–2.12 Å
O ×8 at 0.6858 0.5762 0.1757; neighbours 2 Rh at 2.01 Å, 3 Sc at 2.08–2.70 Å
Volume 51.2 Å³ per formula unit, formation energy -11.98 eV per formula unit

# Relaxed crystal structures (±3 kJ/mol per atom)

ScRhO3
Space group P2_1/c (No. 14), 40 atoms in the conventional cell
Cell: a = 7.438 Å, b = 7.412 Å, c = 10.269 Å, β = 133.19 °
Sc ×4 at 0.9318 0.7406 0.2248; neighbours 7 O at 2.06–2.74 Å
Sc ×4 at 0.4362 0.7327 0.7118; neighbours 7 O at 2.05–2.95 Å
Rh ×2 at 0.5000 0.5000 0.0000; neighbours 6 O at 2.02–2.05 Å
Rh ×2 at 0.0000 0.5000 0.5000; neighbours 6 O at 2.04–2.08 Å
Rh ×2 at 0.5000 0.5000 0.5000; neighbours 6 O at 2.02–2.04 Å
Rh ×2 at 0.0000 0.5000 0.0000; neighbours 6 O at 2.02–2.07 Å
O ×4 at 0.1512 0.9642 0.3920; neighbours 2 Rh at 2.02–2.07 Å, 3 Sc at 2.13–2.95 Å
O ×4 at 0.3525 0.0452 0.2465; neighbours 2 Rh at 2.05–2.08 Å, 3 Sc at 2.11–2.74 Å
O ×4 at 0.5741 0.7518 0.9650; neighbours 2 Rh at 2.02–2.05 Å, 2 Sc at 2.05–2.12 Å
O ×4 at 0.2858 0.0983 0.7466; neighbours 2 Rh at 2.02–2.04 Å, 2 Sc at 2.06–2.19 Å
O ×4 at 0.0754 0.7500 0.1101; neighbours 2 Rh at 2.04 Å, 2 Sc at 2.06–2.12 Å
O ×4 at 0.2081 0.8992 0.9550; neighbours 2 Rh at 2.03 Å, 2 Sc at 2.06–2.16 Å
Volume 51.6 Å³ per formula unit, formation energy -1166 kJ/mol

Sr3SmRhO6
Space group R-3c (No. 167), 66 atoms in the conventional cell
Cell: a = 9.740 Å, c = 11.426 Å
Sr ×18 at 0.3704 0.3704 0.2500; neighbours 8 O at 2.54–2.72 Å
Sm ×6 at 0.6667 0.3333 0.0833; neighbours 6 O at 2.31 Å
Rh ×6 at 0.6667 0.3333 0.8333; neighbours 6 O at 2.08 Å
O ×36 at 0.5151 0.6908 0.2761; neighbours 1 Rh at 2.08 Å, 1 Sm at 2.31 Å, 4 Sr at 2.54–2.72 Å
Volume 156.5 Å³ per formula unit, formation energy -3010 kJ/mol
Same arrangement of atoms: NaSr3TaO6, Sr3ZnPtO6, Sr3GdRhO6, LiSr3SbO6

Sr6Rh5O15
Space group C2 (No. 5), 208 atoms in the conventional cell
Cell: a = 14.065 Å, b = 19.230 Å, c = 11.913 Å, β = 120.88 °
Sr ×2 at 0.5000 0.8405 0.5000; neighbours 10 O at 2.52–3.34 Å
Sr ×4 at 0.5869 0.4103 0.8209; neighbours 9 O at 2.44–3.31 Å
Sr ×2 at 0.5000 0.3398 0.5000; neighbours 10 O at 2.52–3.36 Å
Sr ×4 at 0.6583 0.6621 0.6762; neighbours 9 O at 2.44–3.30 Å
Sr ×4 at 0.3388 0.1612 0.3225; neighbours 8 O at 2.45–2.74 Å
Sr ×4 at 0.3324 0.8316 0.8396; neighbours 10 O at 2.51–3.32 Å
Sr ×4 at 0.7473 0.0874 0.9988; neighbours 10 O at 2.51–3.32 Å
Sr ×4 at 0.4199 0.5802 0.6602; neighbours 10 O at 2.51–3.36 Å
Sr ×4 at 0.5796 0.0808 0.3348; neighbours 10 O at 2.50–3.31 Å
Sr ×2 at 0.5000 0.1778 0.0000; neighbours 10 O at 2.44–3.38 Å
Sr ×4 at 0.3302 0.3296 0.8406; neighbours 10 O at 2.52–3.34 Å
Sr ×2 at 0.5000 0.6774 0.0000; neighbours 8 O at 2.45–2.74 Å
Sr ×4 at 0.7520 0.9280 0.5042; neighbours 9 O at 2.44–3.30 Å
Sr ×4 at 0.4097 0.9110 0.1776; neighbours 9 O at 2.44–3.37 Å
Rh ×4 at 0.3443 0.2499 0.0952; neighbours 6 O at 2.00–2.03 Å, 2 Rh at 2.45–2.53 Å
Rh ×4 at 0.4052 0.0005 0.4058; neighbours 6 O at 2.00–2.03 Å, 2 Rh at 2.45–2.53 Å
Rh ×4 at 0.7107 0.0000 0.2102; neighbours 6 O at 1.99–2.07 Å, 1 Rh at 2.53 Å
Rh ×4 at 0.7899 1.0000 0.7905; neighbours 6 O at 1.99–2.08 Å, 1 Rh at 2.53 Å
Rh ×4 at 0.2510 0.7510 0.4979; neighbours 6 O at 2.00–2.05 Å
Rh ×4 at 0.5402 0.7505 0.2897; neighbours 6 O at 1.99–2.07 Å, 1 Rh at 2.53 Å
Rh ×4 at 0.5400 0.2497 0.2898; neighbours 6 O at 1.99–2.08 Å, 1 Rh at 2.53 Å
Rh ×4 at 0.3449 0.7495 0.0944; neighbours 6 O at 2.00–2.03 Å, 2 Rh at 2.45–2.53 Å
Rh ×2 at 0.5000 0.4979 0.0000; neighbours 6 O at 2.00–2.05 Å
Rh ×4 at 0.9054 0.0000 0.4056; neighbours 6 O at 2.01 Å, 2 Rh at 2.45–2.53 Å
Rh ×2 at 0.5000 0.9982 0.0000; neighbours 6 O at 2.01–2.07 Å
O ×4 at 0.1378 0.9463 0.0424; neighbours 2 Rh at 2.00 Å, 4 Sr at 2.45–3.37 Å
O ×4 at 0.6046 0.7851 0.7235; neighbours 2 Rh at 2.02–2.07 Å, 4 Sr at 2.52–2.86 Å
O ×4 at 0.4411 0.1671 0.1796; neighbours 2 Rh at 2.00–2.08 Å, 4 Sr at 2.50–2.85 Å
O ×4 at 0.3916 0.6961 0.5448; neighbours 2 Rh at 1.99–2.05 Å, 4 Sr at 2.44–3.34 Å
O ×4 at 0.8522 0.0437 0.2299; neighbours 2 Rh at 2.01–2.06 Å, 4 Sr at 2.51–2.87 Å
O ×4 at 0.6298 0.3254 0.4124; neighbours 2 Rh at 1.99–2.05 Å, 4 Sr at 2.44–3.34 Å
O ×4 at 0.5414 0.9592 0.4143; neighbours 2 Rh at 2.03 Å, 4 Sr at 2.62–2.68 Å
O ×4 at 0.5547 0.6677 0.8189; neighbours 2 Rh at 2.01–2.05 Å, 4 Sr at 2.51–2.94 Å
O ×4 at 0.3134 0.2288 0.6915; neighbours 2 Rh at 2.00 Å, 4 Sr at 2.45–3.38 Å
O ×4 at 0.6865 0.7302 0.3079; neighbours 2 Rh at 1.99–2.05 Å, 3 Sr at 2.45–3.36 Å
O ×4 at 0.7292 0.0483 0.6127; neighbours 2 Rh at 2.01–2.05 Å, 4 Sr at 2.52–2.94 Å
O ×4 at 0.6033 0.2842 0.7227; neighbours 2 Rh at 2.01–2.05 Å, 4 Sr at 2.52–2.92 Å
O ×4 at 0.4784 0.2980 0.1103; neighbours 2 Rh at 2.02–2.07 Å, 4 Sr at 2.52–2.86 Å
O ×4 at 0.6439 0.0356 0.7740; neighbours 2 Rh at 2.00–2.08 Å, 4 Sr at 2.51–2.85 Å
O ×4 at 0.3469 0.9776 0.9772; neighbours 2 Rh at 1.99–2.07 Å, 3 Sr at 2.44–3.20 Å
O ×4 at 0.0660 0.9786 0.1957; neighbours 2 Rh at 1.99–2.05 Å, 4 Sr at 2.44–3.34 Å
O ×4 at 0.6935 0.9169 0.6805; neighbours 2 Rh at 2.03–2.07 Å, 4 Sr at 2.53–2.86 Å
O ×4 at 0.6334 0.8247 0.4156; neighbours 2 Rh at 2.00 Å, 3 Sr at 2.46–3.32 Å
O ×2 at 0.5000 0.5832 0.5000; neighbours 2 Rh at 2.01 Å, 4 Sr at 2.62–2.67 Å
O ×4 at 0.2515 0.8338 0.9994; neighbours 2 Rh at 2.03 Å, 4 Sr at 2.61–2.68 Å
O ×4 at 0.5415 0.4585 0.4168; neighbours 2 Rh at 2.01 Å, 4 Sr at 2.62–2.67 Å
O ×4 at 0.7078 0.2069 0.0824; neighbours 2 Rh at 2.03 Å, 4 Sr at 2.62–2.68 Å
O ×4 at 0.5749 0.9474 0.1719; neighbours 2 Rh at 2.00 Å, 3 Sr at 2.46–3.20 Å
O ×4 at 0.8129 0.9169 0.3088; neighbours 2 Rh at 2.01–2.07 Å, 4 Sr at 2.51–2.87 Å
O ×4 at 0.7082 0.7084 0.0834; neighbours 2 Rh at 2.01 Å, 4 Sr at 2.63–2.72 Å
O ×4 at 0.1179 0.0741 0.0832; neighbours 2 Rh at 1.99–2.05 Å, 3 Sr at 2.45–3.36 Å
O ×4 at 0.7691 0.0395 0.3959; neighbours 2 Rh at 2.01–2.07 Å, 4 Sr at 2.50–2.87 Å
O ×4 at 0.5974 0.0752 0.1283; neighbours 2 Rh at 1.99–2.06 Å, 3 Sr at 2.44–3.20 Å
O ×4 at 0.5231 0.7975 0.8916; neighbours 2 Rh at 2.00–2.07 Å, 4 Sr at 2.51–2.85 Å
O ×2 at 0.5000 0.0834 0.5000; neighbours 2 Rh at 2.01 Å, 4 Sr at 2.63–2.72 Å
O ×4 at 0.3877 0.1957 0.5437; neighbours 2 Rh at 1.99–2.05 Å, 3 Sr at 2.45–3.36 Å
Volume 345.7 Å³ per formula unit, formation energy -4964 kJ/mol

Sr2RhO4
Space group I4_1/acd (No. 142), 56 atoms in the conventional cell, origin choice 2
Cell: a = 5.411 Å, c = 25.743 Å
Sr ×16 at 0.5000 0.2500 0.4494; neighbours 9 O at 2.45–2.99 Å
Rh ×8 at 0.5000 0.2500 0.6250; neighbours 6 O at 1.95–2.05 Å
O ×16 at 0.8002 0.9498 0.3750; neighbours 2 Rh at 1.95 Å, 4 Sr at 2.45–2.99 Å
O ×16 at 0.5000 0.2500 0.5453; neighbours 1 Rh at 2.05 Å, 5 Sr at 2.47–2.71 Å
Volume 94.2 Å³ per formula unit, formation energy -1494 kJ/mol
Same arrangement of atoms: Sr2IrO4, Sr2HfO4, Ca2MnO4

Sr6Rh5O15
Space group C2 (No. 5), 52 atoms in the conventional cell
Cell: a = 10.271 Å, b = 9.607 Å, c = 7.032 Å, β = 95.02 °
Sr ×4 at 0.3382 0.3399 0.1791; neighbours 10 O at 2.51–3.31 Å
Sr ×2 at 0.0000 0.3206 0.5000; neighbours 10 O at 2.51–3.31 Å
Sr ×4 at 0.1795 0.6784 0.3560; neighbours 10 O at 2.44–3.38 Å
Sr ×2 at 0.0000 0.1438 0.0000; neighbours 10 O at 2.44–3.34 Å
Rh ×4 at 0.5951 0.4993 0.4051; neighbours 6 O at 2.02 Å, 2 Rh at 2.46–2.52 Å
Rh ×4 at 0.7899 0.4997 0.2099; neighbours 6 O at 1.99–2.07 Å, 1 Rh at 2.52 Å
Rh ×2 at 0.0000 0.5042 0.0000; neighbours 6 O at 2.00–2.06 Å
O ×4 at 0.1956 0.5450 0.0635; neighbours 2 Rh at 1.99–2.06 Å, 4 Sr at 2.44–3.34 Å
O ×4 at 0.0422 0.6049 0.7638; neighbours 2 Rh at 1.99 Å, 4 Sr at 2.46–3.38 Å
O ×4 at 0.0860 0.3504 0.8519; neighbours 2 Rh at 1.99–2.05 Å, 4 Sr at 2.44–3.36 Å
O ×4 at 0.9174 0.0827 0.3340; neighbours 2 Rh at 2.02 Å, 4 Sr at 2.63–2.67 Å
O ×2 at 0.0000 0.8328 0.5000; neighbours 2 Rh at 2.02 Å, 4 Sr at 2.64–2.68 Å
O ×4 at 0.2232 0.4288 0.5148; neighbours 2 Rh at 2.02–2.07 Å, 4 Sr at 2.51–2.86 Å
O ×4 at 0.3889 0.4039 0.8473; neighbours 2 Rh at 2.02–2.06 Å, 4 Sr at 2.51–2.89 Å
O ×4 at 0.6810 0.6658 0.2945; neighbours 2 Rh at 2.02–2.07 Å, 4 Sr at 2.51–2.87 Å
Volume 345.6 Å³ per formula unit, formation energy -4962 kJ/mol

Sr5Rh4O12
Space group P1 (No. 1), 126 atoms in the conventional cell
Cell: a = 9.610 Å, b = 9.613 Å, c = 21.172 Å, α = 89.98 °, β = 89.99 °, γ = 60.03 °
Sr: neighbours 8 to 9 O at 2.45–3.33 Å
Rh: neighbours 6 O at 1.97–2.10 Å, 0 to 2 Rh at 2.55–2.61 Å
O: neighbours 2 Rh at 1.97–2.10 Å, 2 to 4 Sr at 2.45–3.33 Å
Volume 282.4 Å³ per formula unit, formation energy -4063 kJ/mol

Sr2RhO4
Space group I4/mmm (No. 139), 14 atoms in the conventional cell
Cell: a = 3.865 Å, c = 12.578 Å
Sr ×4 at 0.0000 0.0000 0.6452; neighbours 9 O at 2.43–2.74 Å
Rh ×2 at 0.0000 0.0000 0.0000; neighbours 6 O at 1.93–2.04 Å
O ×4 at 0.0000 0.0000 0.8380; neighbours 1 Rh at 2.04 Å, 5 Sr at 2.43–2.74 Å
O ×4 at 0.0000 0.5000 0.0000; neighbours 2 Rh at 1.93 Å, 4 Sr at 2.66 Å
Volume 93.9 Å³ per formula unit, formation energy -1485 kJ/mol
Same arrangement of atoms: Rb2CaH4, Sr2RuO4, CoNd2O4, Ca2SiO4

Sr3YRhO6
Space group R-3c (No. 167), 66 atoms in the conventional cell
Cell: a = 9.716 Å, c = 11.294 Å
Sr ×18 at 0.2968 0.3333 0.5833; neighbours 8 O at 2.51–2.72 Å
Y ×6 at 0.0000 0.0000 0.7500; neighbours 6 O at 2.26 Å
Rh ×6 at 0.0000 0.0000 0.5000; neighbours 6 O at 2.08 Å
O ×36 at 0.1794 0.0229 0.6123; neighbours 1 Rh at 2.08 Å, 1 Y at 2.26 Å, 4 Sr at 2.51–2.72 Å
Volume 153.9 Å³ per formula unit, formation energy -3070 kJ/mol
Same arrangement of atoms: LiSr3RuO6, NaBa3BiO6, Sr3CaIrO6, Sr3ScRhO6